## Crystal structures (computed, from a machine-learned potential, ±0.07 eV per atom)

### CaVH8Si4O15
Space group Pnma (No. 62), 116 atoms in the conventional cell
Cell: a = 9.442 Å, b = 13.801 Å, c = 9.738 Å
Ca ×4 at 0.8902 0.2500 0.9131; neighbours 8 O at 2.35–3.05 Å
V ×4 at 0.0303 0.2500 0.5939; neighbours 6 O at 1.60–2.72 Å
Si ×8 at 0.6913 0.0358 0.9129; neighbours 4 O at 1.60–1.64 Å
Si ×8 at 0.8983 0.0432 0.6863; neighbours 4 O at 1.59–1.63 Å
H ×8 at 0.9100 0.1283 0.1435; neighbours 1 O at 0.97 Å
H ×8 at 0.0475 0.0847 0.0848; neighbours 1 O at 0.97 Å
H ×8 at 0.2070 0.3041 0.8543; neighbours 1 O at 0.97 Å
H ×4 at 0.8198 0.2500 0.3000; neighbours 1 O at 0.97 Å
H ×4 at 0.6797 0.2500 0.2167; neighbours 1 O at 0.96 Å
O ×8 at 0.6841 0.1514 0.9187; neighbours 1 Si at 1.60 Å, 1 V at 1.99 Å, 1 Ca at 2.38 Å
O ×8 at 0.9139 0.1576 0.7020; neighbours 1 Si at 1.59 Å, 1 V at 1.99 Å, 1 Ca at 2.43 Å
O ×8 at 0.7924 0.0162 0.5609; neighbours 2 Si at 1.62 Å
O ×8 at 0.5504 0.9913 0.8382; neighbours 2 Si at 1.62 Å
O ×8 at 0.8285 0.9987 0.8256; neighbours 2 Si at 1.63 Å
O ×4 at 0.9595 0.2500 0.4445; neighbours 1 V at 1.60 Å
O ×8 at 0.9704 0.1284 0.0636; neighbours 2 H at 0.97 Å, 1 Ca at 2.35 Å
O ×4 at 0.1419 0.2500 0.8518; neighbours 2 H at 0.97 Å, 1 Ca at 2.45 Å, 1 V at 2.72 Å
O ×4 at 0.7812 0.2500 0.2077; neighbours 2 H at 0.96 Å, 1 Ca at 3.05 Å
Volume 317.2 Å³ per formula unit, formation energy -66.65 eV per formula unit

### Cu3RuN
Space group Pm-3m (No. 221), 5 atoms in the conventional cell
Cell: a = 3.837 Å
Cu ×3 at 0.5000 0.0000 0.0000; neighbours 2 N at 1.92 Å, 4 Ru at 2.71 Å, 8 Cu at 2.71 Å
Ru ×1 at 0.5000 0.5000 0.5000; neighbours 12 Cu at 2.71 Å
N ×1 at 0.0000 0.0000 0.0000; neighbours 6 Cu at 1.92 Å
Volume 56.5 Å³ per formula unit, formation energy 3.15 eV per formula unit

### Ca2Pd2Ag
Space group Immm (No. 71), 10 atoms in the conventional cell
Cell: a = 4.432 Å, b = 5.817 Å, c = 8.364 Å
Ca ×4 at 0.5000 0.5000 0.7031; neighbours 6 Pd at 2.94–3.09 Å, 4 Ag at 3.33–3.37 Å, 5 Ca at 3.40–3.74 Å
Ag ×2 at 0.5000 0.0000 0.5000; neighbours 4 Pd at 2.72 Å, 8 Ca at 3.33–3.37 Å
Pd ×4 at 0.0000 0.7291 0.5000; neighbours 2 Pd at 2.67–3.15 Å, 2 Ag at 2.72 Å, 6 Ca at 2.94–3.09 Å
Volume 107.8 Å³ per formula unit, formation energy -2.74 eV per formula unit

### Ag7NO11
Space group Fmm2 (No. 42), 76 atoms in the conventional cell
Cell: a = 9.568 Å, b = 9.932 Å, c = 10.019 Å
Ag ×8 at 0.7538 0.0000 0.2515; neighbours 5 O at 2.04–2.66 Å
Ag ×8 at 0.0000 0.7466 0.2569; neighbours 6 O at 2.08–2.65 Å
Ag ×8 at 0.7500 0.2500 0.0031; neighbours 4 O at 2.04 Å
Ag ×4 at 0.5000 0.0000 0.0051; neighbours 8 O at 2.40 Å
N ×4 at 0.5000 0.0000 0.4843; neighbours 3 O at 1.25 Å
O ×8 at 0.5000 0.3907 0.0454; neighbours 1 N at 1.25 Å, 1 Ag at 2.56 Å
O ×16 at 0.1430 0.1395 0.3646; neighbours 4 Ag at 2.04–2.40 Å
O ×16 at 0.6457 0.1391 0.1422; neighbours 4 Ag at 2.04–2.40 Å
O ×4 at 0.5000 0.0000 0.3592; neighbours 1 N at 1.25 Å, 4 Ag at 2.65 Å
Volume 238.0 Å³ per formula unit, formation energy -1.01 eV per formula unit

### Li7Co3Mn2O12
Space group P1 (No. 1), 24 atoms in the conventional cell
Cell: a = 4.954 Å, b = 5.604 Å, c = 7.447 Å, α = 100.94 °, β = 96.14 °, γ = 106.50 °
Li ×1 at 0.5010 0.9202 0.1762; neighbours 6 O at 1.97–2.15 Å
Li ×1 at 0.5038 0.2596 0.4854; neighbours 6 O at 2.00–2.19 Å
Li ×1 at 0.4971 0.5834 0.8327; neighbours 6 O at 1.97–2.11 Å
Li ×1 at 0.5041 0.4216 0.1819; neighbours 6 O at 2.01–2.17 Å
Li ×1 at 0.4902 0.7362 0.4879; neighbours 6 O at 1.97–2.20 Å
Li ×1 at 0.5028 0.0803 0.8347; neighbours 6 O at 1.97–2.10 Å
Li ×1 at 0.9991 0.3415 0.3323; neighbours 6 O at 1.97–2.05 Å
Mn ×1 at 0.0036 0.0049 0.0083; neighbours 6 O at 1.84–1.96 Å
Mn ×1 at 0.9967 0.1674 0.6581; neighbours 6 O at 1.82–2.00 Å
Co ×1 at 0.9975 0.6638 0.6643; neighbours 6 O at 1.89–1.93 Å
Co ×1 at 0.0023 0.4990 0.0022; neighbours 6 O at 1.88–1.96 Å
Co ×1 at 0.0002 0.8318 0.3335; neighbours 6 O at 1.90–1.95 Å
O ×1 at 0.7816 0.7163 0.0860; neighbours 1 Mn at 1.91 Å, 2 Co at 1.92 Å, 3 Li at 2.10–2.12 Å
O ×1 at 0.7713 0.0408 0.4302; neighbours 1 Mn at 1.82 Å, 1 Co at 1.95 Å, 4 Li at 2.02–2.07 Å
O ×1 at 0.7797 0.3801 0.7508; neighbours 1 Mn at 1.90 Å, 2 Co at 1.92–1.96 Å, 3 Li at 2.09–2.15 Å
O ×1 at 0.7727 0.2054 0.0720; neighbours 1 Mn at 1.85 Å, 1 Co at 1.91 Å, 4 Li at 1.97–2.16 Å
O ×1 at 0.7726 0.5622 0.4254; neighbours 2 Co at 1.89 Å, 4 Li at 1.97–2.01 Å
O ×1 at 0.7809 0.8836 0.7564; neighbours 1 Co at 1.93 Å, 2 Mn at 1.96 Å, 3 Li at 2.06–2.20 Å
O ×1 at 0.2300 0.1082 0.2389; neighbours 1 Mn at 1.84 Å, 1 Co at 1.94 Å, 4 Li at 1.97–2.04 Å
O ×1 at 0.2278 0.4503 0.5951; neighbours 1 Mn at 1.85 Å, 1 Co at 1.91 Å, 4 Li at 1.97–2.10 Å
O ×1 at 0.2184 0.7829 0.9124; neighbours 2 Co at 1.93 Å, 1 Mn at 1.94 Å, 3 Li at 2.07–2.15 Å
O ×1 at 0.2256 0.6297 0.2397; neighbours 2 Co at 1.88–1.90 Å, 4 Li at 1.98–2.07 Å
O ×1 at 0.2183 0.9504 0.5806; neighbours 1 Mn at 1.91 Å, 2 Co at 1.92 Å, 3 Li at 2.10–2.19 Å
O ×1 at 0.2226 0.2804 0.9149; neighbours 2 Mn at 1.91–2.00 Å, 1 Co at 1.93 Å, 3 Li at 2.09–2.17 Å
Volume 191.8 Å³ per formula unit, formation energy -46.96 eV per formula unit

### U2NCl2
Space group Pm (No. 6), 5 atoms in the conventional cell
Cell: a = 3.281 Å, b = 3.419 Å, c = 9.137 Å, β = 100.17 °
U ×1 at 0.7178 0.0000 0.8349; neighbours 2 N at 2.32 Å, 4 Cl at 2.88 Å
U ×1 at 0.8742 0.5000 0.1489; neighbours 4 N at 2.64 Å, 4 Cl at 2.96 Å
N ×1 at 0.3084 0.0000 0.0178; neighbours 6 U at 2.32–2.65 Å
Cl ×1 at 0.4719 0.0000 0.3466; neighbours 4 U at 2.96 Å
Cl ×1 at 0.1277 0.5000 0.6518; neighbours 4 U at 2.88 Å
Volume 100.9 Å³ per formula unit, formation energy -6.98 eV per formula unit

### ThFe2
Space group I4/mmm (No. 139), 6 atoms in the conventional cell
Cell: a = 3.507 Å, c = 9.540 Å
Th ×2 at 0.5000 0.5000 0.5000; neighbours 8 Fe at 2.96 Å, 8 Th at 3.51–4.96 Å
Fe ×4 at 0.0000 0.5000 0.2500; neighbours 8 Fe at 2.48–3.51 Å, 4 Th at 2.96 Å
Volume 58.6 Å³ per formula unit, formation energy 1.17 eV per formula unit

### RhPt3
Space group I4/mmm (No. 139), 8 atoms in the conventional cell
Cell: a = 3.880 Å, c = 7.758 Å
Pt ×4 at 0.5000 0.0000 0.7500; neighbours 4 Rh at 2.74 Å, 8 Pt at 2.74 Å
Pt ×2 at 0.5000 0.5000 0.0000; neighbours 8 Pt at 2.74 Å, 4 Rh at 2.74 Å
Rh ×2 at 0.5000 0.5000 0.5000; neighbours 12 Pt at 2.74 Å
Volume 58.4 Å³ per formula unit, formation energy -0.08 eV per formula unit